Relaxed crystal structures (computed, ±0.05 eV/atom)

### CH2B11Cl11
Space group P-1 (No. 2), 100 atoms in the conventional cell
Cell: a = 8.847 Å, b = 14.404 Å, c = 14.850 Å, α = 73.25 °, β = 75.54 °, γ = 84.68 °
B ×2 at 0.5779 0.5336 0.8084; neighbours 1 C at 1.71 Å, 1 Cl at 1.76 Å, 4 B at 1.77–1.79 Å
B ×2 at 0.3739 0.5089 0.8517; neighbours 1 C at 1.71 Å, 1 Cl at 1.76 Å, 4 B at 1.77–1.79 Å
B ×2 at 0.2710 0.6215 0.8472; neighbours 1 C at 1.71 Å, 1 Cl at 1.75 Å, 4 B at 1.76–1.81 Å
B ×2 at 0.4130 0.7165 0.8005; neighbours 1 C at 1.70 Å, 1 Cl at 1.75 Å, 4 B at 1.76–1.81 Å
B ×2 at 0.6023 0.6615 0.7761; neighbours 1 C at 1.72 Å, 1 Cl at 1.75 Å, 4 B at 1.78 Å
B ×2 at 0.6133 0.6021 0.6846; neighbours 1 Cl at 1.77 Å, 5 B at 1.78–1.80 Å
B ×2 at 0.4718 0.5090 0.7319; neighbours 5 B at 1.77–1.79 Å, 1 Cl at 1.80 Å
B ×2 at 0.2807 0.5630 0.7548; neighbours 1 Cl at 1.76 Å, 5 B at 1.78–1.80 Å
B ×2 at 0.3099 0.6896 0.7247; neighbours 5 B at 1.76–1.78 Å, 1 Cl at 1.85 Å
B ×2 at 0.5104 0.7166 0.6789; neighbours 1 Cl at 1.77 Å, 5 B at 1.77–1.80 Å
B ×2 at 0.4299 0.6208 0.6510; neighbours 1 Cl at 1.76 Å, 5 B at 1.78–1.80 Å
B ×2 at 0.7709 0.0398 0.8251; neighbours 1 C at 1.72 Å, 1 Cl at 1.75 Å, 4 B at 1.78 Å
B ×2 at 0.9652 0.9919 0.8180; neighbours 1 C at 1.71 Å, 1 Cl at 1.76 Å, 4 B at 1.77–1.79 Å
B ×2 at 0.0893 0.0855 0.8133; neighbours 1 C at 1.71 Å, 1 Cl at 1.76 Å, 4 B at 1.78 Å
B ×2 at 0.9708 0.1916 0.8179; neighbours 1 C at 1.70 Å, 1 Cl at 1.75 Å, 4 B at 1.76–1.81 Å
B ×2 at 0.7726 0.1633 0.8257; neighbours 1 C at 1.71 Å, 1 Cl at 1.76 Å, 4 B at 1.76–1.81 Å
B ×2 at 0.7682 0.1336 0.7172; neighbours 1 Cl at 1.76 Å, 5 B at 1.77–1.80 Å
B ×2 at 0.8887 0.0269 0.7126; neighbours 1 Cl at 1.76 Å, 5 B at 1.78 Å
B ×2 at 0.0844 0.0552 0.7062; neighbours 5 B at 1.77–1.79 Å, 1 Cl at 1.80 Å
B ×2 at 0.0889 0.1796 0.7050; neighbours 1 Cl at 1.76 Å, 5 B at 1.77–1.80 Å
B ×2 at 0.8932 0.2240 0.7145; neighbours 5 B at 1.76–1.77 Å, 1 Cl at 1.84 Å
B ×2 at 0.9639 0.1430 0.6429; neighbours 1 Cl at 1.76 Å, 5 B at 1.77–1.80 Å
H ×2 at 0.4620 0.5995 0.9423; neighbours 1 C at 1.08 Å
H ×2 at 0.8747 0.0570 0.9546; neighbours 1 C at 1.08 Å
H ×2 at 0.7066 0.3688 0.6794; neighbours 1 Cl at 1.40 Å
H ×2 at 0.2045 0.8625 0.6720; neighbours 1 Cl at 1.37 Å
C ×2 at 0.4530 0.6044 0.8695; neighbours 1 H at 1.08 Å, 5 B at 1.70–1.72 Å
C ×2 at 0.8982 0.0792 0.8763; neighbours 1 H at 1.08 Å, 5 B at 1.70–1.72 Å
Cl ×2 at 0.7146 0.4544 0.8618; neighbours 1 B at 1.76 Å
Cl ×2 at 0.3109 0.4048 0.9468; neighbours 1 B at 1.76 Å
Cl ×2 at 0.1000 0.6292 0.9350; neighbours 1 B at 1.75 Å
Cl ×2 at 0.3866 0.8192 0.8437; neighbours 1 B at 1.75 Å
Cl ×2 at 0.7613 0.7071 0.7995; neighbours 1 B at 1.75 Å
Cl ×2 at 0.7916 0.5895 0.6018; neighbours 1 B at 1.77 Å
Cl ×2 at 0.4984 0.3968 0.6987; neighbours 1 B at 1.80 Å
Cl ×2 at 0.1123 0.5162 0.7420; neighbours 1 B at 1.76 Å
Cl ×2 at 0.1560 0.7722 0.6796; neighbours 1 H at 1.37 Å, 1 B at 1.85 Å
Cl ×2 at 0.5716 0.8260 0.5901; neighbours 1 B at 1.77 Å
Cl ×2 at 0.4120 0.6292 0.5332; neighbours 1 B at 1.76 Å
Cl ×2 at 0.6149 0.9659 0.8977; neighbours 1 B at 1.75 Å
Cl ×2 at 0.9937 0.8715 0.8834; neighbours 1 B at 1.76 Å
Cl ×2 at 0.2446 0.0589 0.8718; neighbours 1 B at 1.76 Å
Cl ×2 at 0.0095 0.2721 0.8777; neighbours 1 B at 1.75 Å
Cl ×2 at 0.6141 0.2127 0.8963; neighbours 1 B at 1.76 Å
Cl ×2 at 0.6030 0.1612 0.6671; neighbours 1 B at 1.76 Å
Cl ×2 at 0.8493 0.9421 0.6566; neighbours 1 B at 1.76 Å
Cl ×2 at 0.2505 0.9971 0.6443; neighbours 1 B at 1.80 Å
Cl ×2 at 0.2467 0.2570 0.6408; neighbours 1 B at 1.76 Å
Cl ×2 at 0.8682 0.3536 0.6543; neighbours 1 H at 1.40 Å, 1 B at 1.84 Å
Cl ×2 at 0.9998 0.1822 0.5156; neighbours 1 B at 1.76 Å
Volume 438.6 Å³ per formula unit, formation energy -0.712 eV/atom

### C6H17BClN
Space group P2_1 (No. 4), 52 atoms in the conventional cell
Cell: a = 6.058 Å, b = 10.527 Å, c = 6.985 Å, β = 112.82 °
B ×2 at 0.5010 0.4466 0.7748; neighbours 2 H at 1.20 Å, 1 N at 1.61 Å, 1 Cl at 1.89 Å
H ×2 at 0.4313 0.5243 0.3742; neighbours 1 C at 1.09 Å
H ×2 at 0.6552 0.5447 0.2747; neighbours 1 C at 1.09 Å
H ×2 at 0.5719 0.3907 0.3176; neighbours 1 C at 1.09 Å
H ×2 at 0.9668 0.4671 0.5954; neighbours 1 C at 1.09 Å
H ×2 at 0.8106 0.5918 0.6532; neighbours 1 C at 1.09 Å
H ×2 at 0.1157 0.2349 0.7985; neighbours 1 C at 1.09 Å
H ×2 at 0.9185 0.1219 0.6316; neighbours 1 C at 1.09 Å
H ×2 at 0.9695 0.2654 0.5293; neighbours 1 C at 1.09 Å
H ×2 at 0.7032 0.2256 0.8206; neighbours 1 C at 1.09 Å
H ×2 at 0.5729 0.2654 0.5570; neighbours 1 C at 1.09 Å
H ×2 at 0.0488 0.2530 0.1025; neighbours 1 C at 1.09 Å
H ×2 at 0.1195 0.3826 0.2733; neighbours 1 C at 1.09 Å
H ×2 at 0.8186 0.3330 0.1507; neighbours 1 C at 1.09 Å
H ×2 at 0.9356 0.5345 0.0009; neighbours 1 C at 1.09 Å
H ×2 at 0.1223 0.4373 0.9229; neighbours 1 C at 1.09 Å
H ×2 at 0.3422 0.4233 0.6112; neighbours 1 B at 1.20 Å
H ×2 at 0.4898 0.3857 0.9157; neighbours 1 B at 1.20 Å
C ×2 at 0.6006 0.4872 0.3786; neighbours 3 H at 1.09 Å, 1 C at 1.51 Å
C ×2 at 0.7935 0.4948 0.5953; neighbours 2 H at 1.09 Å, 1 N at 1.50 Å, 1 C at 1.51 Å
C ×2 at 0.9487 0.2232 0.6636; neighbours 3 H at 1.09 Å, 1 C at 1.52 Å
C ×2 at 0.7338 0.2763 0.6972; neighbours 2 H at 1.09 Å, 1 N at 1.50 Å, 1 C at 1.52 Å
C ×2 at 0.9856 0.3455 0.1293; neighbours 3 H at 1.09 Å, 1 C at 1.52 Å
C ×2 at 0.9607 0.4382 0.9562; neighbours 2 H at 1.09 Å, 1 N at 1.51 Å, 1 C at 1.52 Å
N ×2 at 0.7508 0.4142 0.7551; neighbours 3 C at 1.50 Å, 1 B at 1.61 Å
Cl ×2 at 0.4898 0.6211 0.8335; neighbours 1 B at 1.89 Å
Volume 205.3 Å³ per formula unit, formation energy -0.247 eV/atom